# Crystal structures (calculated, from a machine-learned potential, ±0.05 eV per atom)

### Mg2Pd
Space group Fd-3m (No. 227), 96 atoms in the conventional cell, origin choice 2
Cell: a = 11.967 Å
Mg ×48 at 0.8750 0.8750 0.6805
Mg ×16 at 0.0000 0.0000 0.5000
Pd ×32 at 0.7833 0.9667 0.4667
Volume 53.6 Å³ per formula unit, formation energy -1.60 eV per formula unit
Same arrangement of atoms: Ti2Cu, Zr2Ir

### Mg29Pd4
Space group F-43m (No. 216), 396 atoms in the conventional cell
Cell: a = 20.110 Å
Mg ×48 at 0.8009 0.8009 0.9098
Mg ×48 at 0.9052 0.9052 0.2721
Mg ×48 at 0.8490 0.8490 0.5213
Mg ×24 at 0.8934 0.0000 0.0000
Mg ×48 at 0.9439 0.9439 0.7675
Mg ×16 at 0.1664 0.6664 0.1664
Mg ×16 at 0.8024 0.8024 0.3024
Mg ×24 at 0.8823 0.5000 0.0000
Mg ×24 at 0.0658 0.7500 0.7500
Mg ×4 at 0.2500 0.7500 0.2500
Mg ×48 at 0.8573 0.8573 0.0344
Pd ×16 at 0.1682 0.6682 0.6682
Pd ×16 at 0.9057 0.9057 0.4057
Pd ×16 at 0.8997 0.8997 0.8997
Volume 677.7 Å³ per formula unit, formation energy -7.02 eV per formula unit

* * *

# Crystal structures (±1.2 kcal/mol per atom)

MgPd5
Space group P-62m (No. 189), 6 atoms in the conventional cell
Cell: a = 4.765 Å, c = 4.498 Å
Mg ×1 at 0.0000 0.0000 0.0000; neighbours 12 Pd at 2.75 Å
Pd ×3 at 0.6646 0.6646 0.5000; neighbours 10 Pd at 2.74–2.77 Å, 2 Mg at 2.76 Å
Pd ×2 at 0.3333 0.6667 0.0000; neighbours 9 Pd at 2.75 Å, 3 Mg at 2.75 Å
Volume 88.4 Å³ per formula unit, formation energy -45 kcal/mol
Same arrangement of atoms: ScHf5, Sr5Mg, MgIn5, Li5Mg

---

MgPd3
Space group R-3m (No. 166), 12 atoms in the conventional cell
Cell: a = 2.828 Å, c = 25.837 Å
Mg ×3 at 0.6667 0.3333 0.3333; neighbours 6 Pd at 2.63 Å, 6 Mg at 2.83 Å
Pd ×6 at 0.3333 0.6667 0.4130; neighbours 3 Mg at 2.63 Å, 9 Pd at 2.78–2.83 Å
Pd ×3 at 0.0000 0.0000 0.5000; neighbours 12 Pd at 2.78–2.83 Å
Volume 59.6 Å³ per formula unit, formation energy -27 kcal/mol
Same arrangement of atoms: Ni3Si, CrIr3, Ag3Cd, MoNi3

---

Mg5Pd2
Space group P6_3/mmc (No. 194), 28 atoms in the conventional cell
Cell: a = 8.602 Å, c = 8.147 Å
Mg ×2 at 0.0000 0.0000 0.0000; neighbours 6 Pd at 2.74 Å, 6 Mg at 2.92 Å
Mg ×6 at 0.4598 0.9197 0.2500; neighbours 3 Pd at 2.73–3.08 Å, 10 Mg at 3.12–3.26 Å
Mg ×12 at 0.1931 0.3863 0.9372; neighbours 4 Pd at 2.59–2.95 Å, 8 Mg at 2.92–3.24 Å
Pd ×2 at 0.3333 0.6667 0.7500; neighbours 9 Mg at 2.59–3.08 Å
Pd ×6 at 0.1229 0.2458 0.2500; neighbours 10 Mg at 2.73–2.95 Å, 2 Pd at 3.17 Å
Volume 130.5 Å³ per formula unit, formation energy -76 kcal/mol
Same arrangement of atoms: Mg5Rh2

---

MgPd5
Space group R32 (No. 155), 18 atoms in the conventional cell
Cell: a = 4.758 Å, c = 13.536 Å
Mg ×3 at 0.6667 0.3333 0.8333; neighbours 12 Pd at 2.75 Å
Pd ×9 at 0.3333 0.9995 0.6667; neighbours 10 Pd at 2.74–2.77 Å, 2 Mg at 2.76 Å
Pd ×6 at 0.0000 0.0000 0.8324; neighbours 3 Mg at 2.75 Å, 9 Pd at 2.75–2.77 Å
Volume 88.5 Å³ per formula unit, formation energy -45 kcal/mol
Same arrangement of atoms: MgTb5, MgAg5, MgZn5, MgSn5